Relaxed crystal structures (calculated, ±0.7 kcal/mol per atom)

### Ca2Co2O5
Space group Pbcm (No. 57), 72 atoms in the conventional cell
Cell: a = 5.243 Å, b = 10.908 Å, c = 14.949 Å
Ca ×8 at 0.0142 0.2602 0.8918; neighbours 8 O at 2.30–2.80 Å
Ca ×8 at 0.4894 0.0099 0.3918; neighbours 8 O at 2.30–2.84 Å
Co ×4 at 0.4487 0.7200 0.7500; neighbours 4 O at 1.79–1.93 Å
Co ×4 at 0.0474 0.0298 0.7500; neighbours 4 O at 1.80–1.94 Å
Co ×4 at 0.0000 0.5000 0.0000; neighbours 6 O at 1.88–2.14 Å
Co ×4 at 0.5059 0.2500 0.0000; neighbours 6 O at 1.89–2.13 Å
O ×4 at 0.0838 0.6936 0.7500; neighbours 2 Co at 1.91–1.93 Å, 2 Ca at 2.30 Å
O ×4 at 0.5878 0.5572 0.7500; neighbours 2 Co at 1.92–1.94 Å, 2 Ca at 2.30 Å
O ×8 at 0.0211 0.4694 0.8591; neighbours 2 Co at 1.80–2.14 Å, 3 Ca at 2.33–2.84 Å
O ×8 at 0.4903 0.2191 0.3595; neighbours 2 Co at 1.79–2.13 Å, 3 Ca at 2.33–2.80 Å
O ×8 at 0.2426 0.6261 0.9899; neighbours 2 Co at 1.88–1.89 Å, 4 Ca at 2.45–2.59 Å
O ×8 at 0.2575 0.3759 0.4855; neighbours 2 Co at 1.90–1.92 Å, 4 Ca at 2.41–2.57 Å
Volume 106.9 Å³ per formula unit, formation energy -444 kcal/mol

---

### CaCoO3
Space group Cm (No. 8), 10 atoms in the conventional cell
Cell: a = 6.488 Å, b = 3.399 Å, c = 6.042 Å, β = 111.82 °
Ca ×2 at 0.7159 0.0000 0.0727; neighbours 7 O at 2.28–2.62 Å
Co ×2 at 0.2413 0.0000 0.5545; neighbours 5 O at 1.73–2.38 Å
O ×2 at 0.0976 0.0000 0.2471; neighbours 1 Co at 1.74 Å, 3 Ca at 2.28–2.30 Å
O ×2 at 0.3158 0.0000 0.8599; neighbours 1 Co at 1.73 Å, 3 Ca at 2.36–2.43 Å
O ×2 at 0.8694 0.0000 0.5402; neighbours 3 Co at 1.91–2.38 Å, 1 Ca at 2.62 Å
Volume 61.8 Å³ per formula unit, formation energy -207 kcal/mol

---

### Ca3Co2O7
Space group Cmc2_1 (No. 36), 48 atoms in the conventional cell
Cell: a = 19.430 Å, b = 5.140 Å, c = 5.184 Å
Ca ×4 at 0.5000 0.2444 0.7106; neighbours 12 O at 2.30–3.12 Å
Ca ×8 at 0.1869 0.7475 0.7812; neighbours 9 O at 2.24–3.01 Å
Co ×8 at 0.4031 0.7497 0.7480; neighbours 6 O at 1.85–1.91 Å
O ×8 at 0.1950 0.2836 0.7500; neighbours 1 Co at 1.91 Å, 5 Ca at 2.31–2.76 Å
O ×8 at 0.1075 0.0446 0.0450; neighbours 2 Co at 1.85–1.88 Å, 4 Ca at 2.24–3.12 Å
O ×8 at 0.0857 0.5458 0.9509; neighbours 2 Co at 1.86 Å, 4 Ca at 2.32–3.01 Å
O ×4 at 0.0000 0.1889 0.7592; neighbours 2 Co at 1.91 Å, 4 Ca at 2.30–2.87 Å
Volume 129.4 Å³ per formula unit, formation energy -594 kcal/mol

---

### Ca3CoO6
Space group C2 (No. 5), 80 atoms in the conventional cell
Cell: a = 9.121 Å, b = 8.767 Å, c = 12.554 Å, β = 93.45 °
Ca ×4 at 0.1775 0.9261 0.6755; neighbours 8 O at 2.34–2.51 Å
Ca ×4 at 0.1738 0.9247 0.1754; neighbours 8 O at 2.36–2.51 Å
Ca ×4 at 0.5065 0.1018 0.7490; neighbours 8 O at 2.33–2.52 Å
Ca ×4 at 0.3255 0.5704 0.5750; neighbours 8 O at 2.38–2.55 Å
Ca ×4 at 0.3211 0.5749 0.0726; neighbours 8 O at 2.29–2.52 Å
Ca ×2 at 0.0000 0.3934 0.5000; neighbours 8 O at 2.37–2.52 Å
Ca ×2 at 0.0000 0.4078 0.0000; neighbours 8 O at 2.35–2.52 Å
Co ×4 at 0.2471 0.7457 0.3776; neighbours 6 O at 1.83–1.92 Å
Co ×4 at 0.2523 0.2568 0.1244; neighbours 6 O at 1.78–1.99 Å
O ×4 at 0.4271 0.3467 0.6584; neighbours 1 Co at 1.85 Å, 4 Ca at 2.38–2.52 Å
O ×4 at 0.4249 0.3516 0.1620; neighbours 1 Co at 1.82 Å, 4 Ca at 2.36–2.52 Å
O ×4 at 0.1437 0.5766 0.4141; neighbours 1 Co at 1.83 Å, 4 Ca at 2.37–2.54 Å
O ×4 at 0.1530 0.5757 0.9117; neighbours 1 Co at 1.88 Å, 4 Ca at 2.35–2.46 Å
O ×4 at 0.2503 0.3198 0.4838; neighbours 1 Co at 1.86 Å, 4 Ca at 2.34–2.55 Å
O ×4 at 0.2509 0.3216 0.9898; neighbours 1 Co at 1.78 Å, 4 Ca at 2.38–2.52 Å
O ×4 at 0.1525 0.4209 0.6634; neighbours 1 Co at 1.88 Å, 4 Ca at 2.37–2.49 Å
O ×4 at 0.1439 0.4318 0.1648; neighbours 1 Co at 1.91 Å, 4 Ca at 2.33–2.51 Å
O ×4 at 0.2671 0.6808 0.7442; neighbours 1 Co at 1.80 Å, 4 Ca at 2.42–2.51 Å
O ×4 at 0.2491 0.6723 0.2340; neighbours 1 Co at 1.92 Å, 4 Ca at 2.33–2.51 Å
O ×4 at 0.9230 0.1469 0.4093; neighbours 1 Co at 1.85 Å, 4 Ca at 2.37–2.52 Å
O ×4 at 0.9388 0.1544 0.9138; neighbours 1 Co at 1.99 Å, 4 Ca at 2.29–2.52 Å
Volume 125.3 Å³ per formula unit, formation energy -492 kcal/mol

---

### CaCo3O7
Space group P2_1/c (No. 14), 88 atoms in the conventional cell
Cell: a = 6.530 Å, b = 13.896 Å, c = 10.871 Å, β = 103.93 °
Ca ×4 at 0.3869 0.5124 0.2113; neighbours 9 O at 2.30–2.97 Å
Ca ×4 at 0.1521 0.8786 0.0277; neighbours 8 O at 2.37–2.50 Å
Co ×4 at 0.6651 0.8618 0.0151; neighbours 4 O at 1.65–1.79 Å
Co ×4 at 0.1116 0.0147 0.3252; neighbours 5 O at 1.69–1.94 Å
Co ×4 at 0.0116 0.7003 0.1960; neighbours 5 O at 1.77–1.95 Å
Co ×4 at 0.6009 0.1443 0.5256; neighbours 4 O at 1.78–1.86 Å
Co ×4 at 0.9012 0.6750 0.9231; neighbours 6 O at 1.80–1.96 Å
Co ×4 at 0.5358 0.7495 0.7492; neighbours 6 O at 1.83–1.91 Å
O ×4 at 0.8185 0.9578 0.0275; neighbours 1 Co at 1.65 Å, 2 Ca at 2.37–2.44 Å
O ×4 at 0.5255 0.8519 0.1298; neighbours 2 Co at 1.72–1.91 Å, 2 Ca at 2.45–2.79 Å
O ×4 at 0.5050 0.8429 0.8688; neighbours 2 Co at 1.70–1.88 Å, 1 Ca at 2.63 Å
O ×4 at 0.8270 0.2798 0.0542; neighbours 2 Co at 1.78–1.84 Å, 1 Ca at 2.39 Å
O ×4 at 0.4681 0.3488 0.8617; neighbours 2 Co at 1.79–1.83 Å, 1 Ca at 2.37 Å
O ×4 at 0.4038 0.3484 0.1238; neighbours 3 Co at 1.86–1.96 Å, 1 Ca at 2.48 Å
O ×4 at 0.0822 0.4232 0.1821; neighbours 2 Co at 1.78–1.80 Å, 1 Ca at 2.30 Å
O ×4 at 0.7529 0.4784 0.2808; neighbours 1 Co at 1.69 Å, 2 Ca at 2.37–2.45 Å
O ×4 at 0.6992 0.4768 0.0337; neighbours 2 Co at 1.80 Å, 1 Ca at 2.59 Å
O ×4 at 0.0884 0.9064 0.7941; neighbours 2 Co at 1.82–1.94 Å, 2 Ca at 2.50–2.59 Å
O ×4 at 0.8252 0.7601 0.7930; neighbours 3 Co at 1.82–1.87 Å
O ×4 at 0.8660 0.7291 0.5457; neighbours 3 Co at 1.79–1.95 Å, 1 Ca at 2.44 Å
O ×4 at 0.2466 0.7325 0.7109; neighbours 2 Co at 1.77–1.85 Å, 1 Ca at 2.48 Å
O ×4 at 0.9882 0.8954 0.5732; neighbours 3 Co at 1.86–1.88 Å, 1 Ca at 2.97 Å
Volume 119.7 Å³ per formula unit, formation energy -323 kcal/mol

---

### Ca2Co2O5
Space group Pmc2_1 (No. 26), 18 atoms in the conventional cell
Cell: a = 7.624 Å, b = 5.400 Å, c = 5.234 Å
Ca ×4 at 0.2826 0.2739 0.5480; neighbours 9 O at 2.30–3.09 Å
Co ×2 at 0.5000 0.2470 0.0594; neighbours 6 O at 1.84–2.17 Å
Co ×2 at 0.0000 0.8189 0.5070; neighbours 4 O at 1.80–1.94 Å
O ×4 at 0.7821 0.2899 0.0775; neighbours 2 Co at 1.80–2.17 Å, 4 Ca at 2.41–3.09 Å
O ×2 at 0.0000 0.8488 0.1380; neighbours 2 Co at 1.92–1.94 Å, 2 Ca at 2.30 Å
O ×2 at 0.5000 0.5191 0.2996; neighbours 2 Co at 1.86–1.93 Å, 4 Ca at 2.39–2.49 Å
O ×2 at 0.5000 0.0181 0.3203; neighbours 2 Co at 1.84–1.90 Å, 4 Ca at 2.47–2.70 Å
Volume 107.8 Å³ per formula unit, formation energy -441 kcal/mol